Relaxed crystal structures (calculated, ±0.05 eV/atom)

### Y2Ni2Ga
Space group Immm (No. 71), 10 atoms in the conventional cell
Cell: a = 4.173 Å, b = 5.346 Å, c = 8.259 Å
Y ×4 at 0.5000 0.0000 0.7019
Ga ×2 at 0.5000 0.5000 0.5000
Ni ×4 at 0.0000 0.7674 0.5000
Volume 92.1 Å³ per formula unit, formation energy -0.589 eV/atom

### Y3Ni6Ga2
Space group Im-3m (No. 229), 44 atoms in the conventional cell
Cell: a = 8.869 Å
Y ×12 at 0.0000 0.0000 0.7089
Ga ×8 at 0.7500 0.7500 0.2500
Ni ×24 at 0.8354 0.8354 0.5000
Volume 174.4 Å³ per formula unit, formation energy -0.575 eV/atom
Same arrangement of atoms: Tb3Ni6Ga2, Lu3Ni6Si2, Gd3Ni6Ga2, Tm3Ni6Si2

### Y3Ni3Ga8
Space group Cm (No. 8), 28 atoms in the conventional cell
Cell: a = 15.467 Å, b = 4.094 Å, c = 9.537 Å, β = 127.43 °
Y ×2 at 0.6915 0.0000 0.6991
Y ×2 at 0.3160 0.0000 0.3177
Y ×2 at 0.9912 0.0000 0.9873
Ga ×2 at 0.4991 0.0000 0.2820
Ga ×2 at 0.4979 0.0000 0.7262
Ga ×2 at 0.3421 0.5000 0.5822
Ga ×2 at 0.6577 0.5000 0.4318
Ga ×2 at 0.3446 0.5000 0.1107
Ga ×2 at 0.6598 0.5000 0.8961
Ga ×2 at 0.5007 0.5000 0.5063
Ga ×2 at 0.1569 0.5000 0.2560
Ni ×2 at 0.8380 0.5000 0.7113
Ni ×2 at 0.1600 0.5000 0.0165
Ni ×2 at 0.8444 0.5000 0.9770
Volume 239.8 Å³ per formula unit, formation energy -0.638 eV/atom

### YNi3Ga2
Space group P6/mmm (No. 191), 18 atoms in the conventional cell
Cell: a = 8.919 Å, c = 3.868 Å
Y ×1 at 0.0000 0.0000 0.0000
Y ×2 at 0.3333 0.6667 0.5000
Ga ×6 at 0.3168 0.3168 0.5000
Ni ×6 at 0.1799 0.3598 0.0000
Ni ×3 at 0.5000 0.0000 0.0000
Volume 88.8 Å³ per formula unit, formation energy -0.597 eV/atom
Same arrangement of atoms: PrCo3Ga2, HoCo3Ga2, NdCo3Ga2, SmCo3Ga2